## Crystal structures (computed, machine-learned potential, ±0.7 kcal/mol per atom)

CsK2AuF6
Space group Fm-3m (No. 225), 40 atoms in the conventional cell
Cell: a = 9.569 Å
Cs ×4 at 0.5000 0.5000 0.5000; neighbours 6 F at 2.70 Å
K ×8 at 0.7500 0.7500 0.7500; neighbours 12 F at 3.40 Å
Au ×4 at 0.0000 0.5000 0.5000; neighbours 6 F at 2.08 Å
F ×24 at 0.7175 0.0000 0.5000; neighbours 1 Au at 2.08 Å, 1 Cs at 2.70 Å, 4 K at 3.40 Å
Volume 219.0 Å³ per formula unit, formation energy -466 kcal/mol
Same arrangement of atoms: Rb2CuGaF6, K2AlInI6, CsRb2AsF6, Rb2YInF6

NaLaTa3SiP5O24
Space group P1 (No. 1), 105 atoms in the conventional cell
Cell: a = 8.709 Å, b = 8.722 Å, c = 22.598 Å, α = 90.08 °, β = 90.24 °, γ = 119.90 °
Na: neighbours 6 to 7 O at 2.32–3.04 Å
La: neighbours 6 to 8 O at 2.32–2.99 Å
Ta: neighbours 6 O at 1.87–2.06 Å
Si: neighbours 4 O at 1.57–1.65 Å
P: neighbours 4 O at 1.49–1.57 Å
O: neighbours 0 to 1 P at 1.49–1.57 Å, 0 to 1 Ta at 1.87–2.06 Å, 0 to 1 Si at 1.57–1.65 Å, 0 to 1 La at 2.32–2.99 Å, 0 to 1 Na at 2.32–3.04 Å
Volume 496.0 Å³ per formula unit, formation energy -2330 kcal/mol

MgMo2O4
Space group Cm (No. 8), 84 atoms in the conventional cell
Cell: a = 9.786 Å, b = 6.005 Å, c = 15.591 Å, β = 100.00 °
Mg ×2 at 0.6753 0.5000 0.9708; neighbours 4 O at 1.93–2.00 Å
Mg ×2 at 0.0196 0.5000 0.6243; neighbours 4 O at 1.91–1.96 Å
Mg ×2 at 0.3307 0.5000 0.6774; neighbours 6 O at 1.93–2.23 Å
Mg ×2 at 0.2880 0.5000 0.2790; neighbours 5 O at 1.86–2.34 Å
Mg ×2 at 0.9908 0.5000 0.0106; neighbours 6 O at 1.94–2.16 Å
Mg ×2 at 0.9919 0.5000 0.3726; neighbours 4 O at 1.94–1.96 Å
Mo ×2 at 0.1527 0.5000 0.8331; neighbours 6 O at 2.03–2.19 Å, 3 Mo at 2.55–2.89 Å
Mo ×4 at 0.9277 0.7137 0.8346; neighbours 6 O at 2.05–2.17 Å, 2 Mo at 2.55 Å
Mo ×2 at 0.4921 0.5000 0.4959; neighbours 6 O at 2.02–2.16 Å, 2 Mo at 2.51 Å
Mo ×4 at 0.2737 0.7204 0.4959; neighbours 6 O at 2.05–2.17 Å, 2 Mo at 2.51–2.65 Å
Mo ×2 at 0.6522 0.5000 0.3181; neighbours 6 O at 2.04–2.18 Å, 2 Mo at 2.61 Å
Mo ×2 at 0.6216 0.5000 0.6820; neighbours 6 O at 2.04–2.27 Å
Mo ×2 at 0.8604 0.5000 0.1668; neighbours 6 O at 2.10–2.13 Å, 2 Mo at 2.62 Å
Mo ×4 at 0.0687 0.2226 0.1751; neighbours 6 O at 2.06–2.16 Å, 3 Mo at 2.61–2.67 Å
Mo ×2 at 0.2736 0.5000 0.0160; neighbours 6 O at 2.08–2.24 Å, 1 Mo at 2.89 Å
O ×2 at 0.8394 0.5000 0.9122; neighbours 2 Mg at 1.94–1.98 Å, 2 Mo at 2.05 Å
O ×2 at 0.9769 0.5000 0.7422; neighbours 1 Mg at 1.95 Å, 3 Mo at 2.03–2.05 Å
O ×4 at 0.1079 0.2936 0.9361; neighbours 2 Mg at 1.93–2.16 Å, 3 Mo at 2.13–2.24 Å
O ×2 at 0.1896 0.5000 0.5740; neighbours 2 Mg at 1.93–1.96 Å, 2 Mo at 2.06 Å
O ×4 at 0.2373 0.2664 0.7476; neighbours 1 Mg at 2.09 Å, 3 Mo at 2.12–2.19 Å
O ×2 at 0.3188 0.5000 0.4043; neighbours 1 Mg at 1.92 Å, 3 Mo at 2.02–2.05 Å
O ×2 at 0.3600 0.5000 0.9010; neighbours 4 Mo at 2.11–2.17 Å
O ×4 at 0.9543 0.7960 0.5985; neighbours 2 Mg at 1.91–2.23 Å, 3 Mo at 2.10–2.27 Å
O ×2 at 0.4955 0.5000 0.7733; neighbours 1 Mg at 2.00 Å, 3 Mo at 2.04–2.13 Å
O ×2 at 0.4625 0.5000 0.2395; neighbours 1 Mg at 1.91 Å, 3 Mo at 2.04–2.06 Å
O ×4 at 0.0831 0.7804 0.4135; neighbours 1 Mg at 1.96 Å, 3 Mo at 2.10–2.18 Å
O ×2 at 0.6541 0.5000 0.0960; neighbours 1 Mg at 2.00 Å, 3 Mo at 2.09–2.13 Å
O ×2 at 0.7037 0.5000 0.5639; neighbours 4 Mo at 2.13–2.16 Å
O ×4 at 0.7655 0.3010 0.2507; neighbours 1 Mg at 1.86 Å, 3 Mo at 2.04–2.10 Å
O ×2 at 0.8245 0.5000 0.4230; neighbours 1 Mg at 1.94 Å, 3 Mo at 2.13 Å
O ×4 at 0.8970 0.2593 0.0752; neighbours 1 Mg at 2.07 Å, 3 Mo at 2.09–2.11 Å
O ×2 at 0.0455 0.5000 0.2575; neighbours 2 Mg at 1.95–2.34 Å, 3 Mo at 2.10–2.14 Å
O ×2 at 0.1505 0.5000 0.1120; neighbours 1 Mg at 2.02 Å, 3 Mo at 2.08–2.16 Å
Volume 75.2 Å³ per formula unit, formation energy -335 kcal/mol

NaMgC2PO6
Space group Pbca (No. 61), 88 atoms in the conventional cell
Cell: a = 9.653 Å, b = 11.465 Å, c = 9.927 Å
Na ×8 at 0.5813 0.5515 0.1110; neighbours 7 O at 2.30–2.81 Å
Mg ×8 at 0.4132 0.3984 0.3006; neighbours 6 O at 1.99–2.24 Å
P ×8 at 0.2067 0.5424 0.0935; neighbours 3 O at 1.51 Å, 1 C at 1.84 Å
C ×8 at 0.1669 0.6961 0.1321; neighbours 1 O at 1.22 Å, 1 C at 1.54 Å, 1 P at 1.84 Å
C ×8 at 0.0491 0.7583 0.0551; neighbours 2 O at 1.25 Å, 1 C at 1.54 Å
O ×8 at 0.3458 0.5120 0.1530; neighbours 1 P at 1.51 Å, 1 Mg at 2.07 Å, 2 Na at 2.36–2.81 Å
O ×8 at 0.2046 0.5272 0.9426; neighbours 1 P at 1.51 Å, 1 Mg at 2.00 Å, 1 Na at 2.32 Å
O ×8 at 0.0859 0.4902 0.1689; neighbours 1 P at 1.51 Å, 1 Mg at 1.99 Å, 1 Na at 2.30 Å
O ×8 at 0.2158 0.7486 0.2280; neighbours 1 C at 1.22 Å, 1 Mg at 2.24 Å
O ×8 at 0.0321 0.7358 0.9326; neighbours 1 C at 1.25 Å, 1 Mg at 2.09 Å, 1 Na at 2.52 Å
O ×8 at 0.9870 0.8344 0.1214; neighbours 1 C at 1.25 Å, 1 Mg at 2.15 Å, 2 Na at 2.58–2.80 Å
Volume 137.3 Å³ per formula unit, formation energy -500 kcal/mol

Pr2FeAs2O
Space group P-3m1 (No. 164), 6 atoms in the conventional cell
Cell: a = 3.850 Å, c = 8.280 Å
Pr ×2 at 0.6667 0.3333 0.6690; neighbours 3 O at 2.63 Å, 4 As at 2.84–3.71 Å, 3 Fe at 3.53 Å
Fe ×1 at 0.0000 0.0000 0.0000; neighbours 6 As at 2.42 Å, 6 Pr at 3.53 Å
As ×2 at 0.6667 0.3333 0.1169; neighbours 3 Fe at 2.42 Å, 4 Pr at 2.84–3.71 Å
O ×1 at 0.0000 0.0000 0.5000; neighbours 6 Pr at 2.63 Å
Volume 106.3 Å³ per formula unit, formation energy -209 kcal/mol
Same arrangement of atoms: Ce2FeAs2O, La2FeAs2O, Sm2FeP2O, Nd2FeAs2O

NaLi5Fe2C2P2O14
Space group Pc (No. 7), 52 atoms in the conventional cell
Cell: a = 8.446 Å, b = 6.397 Å, c = 9.977 Å, β = 96.15 °
Na ×2 at 0.2649 0.7625 0.3593; neighbours 7 O at 2.25–3.04 Å
Li ×2 at 0.1044 0.0110 0.0976; neighbours 4 O at 1.88–2.10 Å
Li ×2 at 0.2733 0.2399 0.3563; neighbours 5 O at 2.05–2.45 Å
Li ×2 at 0.7256 0.2676 0.1352; neighbours 5 O at 2.08–2.23 Å
Li ×2 at 0.7270 0.7335 0.1346; neighbours 5 O at 2.12–2.20 Å
Li ×2 at 0.8998 0.4907 0.3955; neighbours 4 O at 1.88–2.23 Å
Fe ×2 at 0.3338 0.5019 0.1072; neighbours 6 O at 2.02–2.31 Å
Fe ×2 at 0.6707 0.9984 0.3969; neighbours 6 O at 2.02–2.27 Å
P ×2 at 0.4127 0.0029 0.1410; neighbours 4 O at 1.52–1.55 Å
P ×2 at 0.5923 0.4923 0.3686; neighbours 4 O at 1.52–1.55 Å
C ×2 at 0.0362 0.4884 0.1601; neighbours 3 O at 1.28 Å
C ×2 at 0.9588 0.0099 0.3309; neighbours 3 O at 1.28–1.30 Å
O ×2 at 0.0967 0.0314 0.2914; neighbours 1 C at 1.28 Å, 2 Li at 1.95–2.05 Å, 1 Na at 2.29 Å
O ×2 at 0.0646 0.4909 0.0368; neighbours 1 C at 1.28 Å, 1 Li at 1.88 Å, 1 Fe at 2.31 Å, 1 Na at 3.04 Å
O ×2 at 0.1567 0.4803 0.2512; neighbours 1 C at 1.29 Å, 1 Li at 2.05 Å, 1 Fe at 2.19 Å, 1 Na at 2.25 Å
O ×2 at 0.3026 0.8145 0.1011; neighbours 1 P at 1.55 Å, 1 Fe at 2.02 Å, 2 Li at 2.09–2.45 Å, 1 Na at 2.65 Å
O ×2 at 0.3107 0.1896 0.0855; neighbours 1 P at 1.54 Å, 1 Fe at 2.02 Å, 1 Li at 2.10 Å, 1 Na at 2.27 Å
O ×2 at 0.4391 0.0211 0.2958; neighbours 1 P at 1.54 Å, 1 Fe at 2.11 Å, 1 Li at 2.11 Å, 1 Na at 2.35 Å
O ×2 at 0.4301 0.4745 0.4206; neighbours 1 P at 1.52 Å, 1 Li at 2.06 Å, 1 Fe at 2.12 Å, 1 Na at 2.35 Å
O ×2 at 0.5718 0.9892 0.0843; neighbours 1 P at 1.52 Å, 2 Li at 2.12–2.23 Å, 1 Fe at 2.13 Å
O ×2 at 0.5705 0.4975 0.2128; neighbours 1 P at 1.55 Å, 1 Fe at 2.16 Å, 2 Li at 2.17–2.20 Å
O ×2 at 0.7048 0.3119 0.4189; neighbours 1 P at 1.54 Å, 1 Fe at 2.03 Å, 2 Li at 2.04–2.16 Å
O ×2 at 0.6867 0.6862 0.4237; neighbours 1 P at 1.54 Å, 1 Fe at 2.02 Å, 2 Li at 2.12–2.23 Å
O ×2 at 0.8335 0.0003 0.2438; neighbours 1 C at 1.30 Å, 1 Fe at 2.16 Å, 2 Li at 2.17 Å
O ×2 at 0.9384 0.9970 0.4558; neighbours 1 C at 1.28 Å, 1 Li at 1.88 Å, 1 Fe at 2.27 Å
O ×2 at 0.8943 0.4958 0.1950; neighbours 1 C at 1.28 Å, 3 Li at 2.00–2.12 Å
Volume 268.0 Å³ per formula unit, formation energy -1328 kcal/mol

---

## Crystal structure (±3 kJ/mol per atom)

Cu2Cr3TaS8
Space group P222_1 (No. 17), 28 atoms in the conventional cell
Cell: a = 7.078 Å, b = 9.851 Å, c = 6.957 Å
Ta ×2 at 0.4973 0.0000 0.5000; neighbours 6 S at 2.43–2.47 Å
Cr ×4 at 0.7521 0.7491 0.7504; neighbours 6 S at 2.36–2.45 Å
Cr ×2 at 0.9998 0.5000 0.5000; neighbours 6 S at 2.39 Å
Cu ×2 at 0.0000 0.8620 0.2500; neighbours 4 S at 2.23–2.27 Å
Cu ×2 at 0.5000 0.6125 0.2500; neighbours 4 S at 2.25–2.29 Å
S ×4 at 0.7684 0.4903 0.2499; neighbours 1 Cu at 2.25 Å, 3 Cr at 2.36–2.39 Å
S ×4 at 0.7457 0.9974 0.7492; neighbours 1 Cu at 2.27 Å, 1 Cr at 2.45 Å, 2 Ta at 2.45–2.47 Å
S ×4 at 0.9998 0.7418 0.5213; neighbours 1 Cu at 2.23 Å, 3 Cr at 2.37–2.39 Å
S ×4 at 0.5004 0.2464 0.4882; neighbours 1 Cu at 2.29 Å, 1 Ta at 2.43 Å, 2 Cr at 2.44 Å
Volume 242.5 Å³ per formula unit, formation energy −1193 kJ/mol